# Crystal structures (calculated, from a machine-learned potential, ±0.05 eV per atom)

### ScB2C
Space group P4_2/mbc (No. 135), 32 atoms in the conventional cell
Cell: a = 6.614 Å, c = 6.751 Å
Sc ×8 at 0.8071 0.3071 0.7500; neighbours 4 C at 2.44 Å, 10 B at 2.47–2.64 Å, 7 Sc at 3.38–3.61 Å
B ×8 at 0.6540 0.5334 0.0000; neighbours 2 C at 1.59 Å, 1 B at 1.70 Å, 4 Sc at 2.47–2.49 Å
B ×8 at 0.5963 0.0914 0.0000; neighbours 1 C at 1.56 Å, 2 B at 1.70–1.76 Å, 6 Sc at 2.61–2.64 Å
C ×8 at 0.6792 0.5401 0.5000; neighbours 3 B at 1.56–1.61 Å, 4 Sc at 2.44 Å
Volume 36.9 Å³ per formula unit, formation energy −2.53 eV per formula unit

### Sc4BC4
Space group P-1 (No. 2), 27 atoms in the conventional cell
Cell: a = 3.309 Å, b = 3.330 Å, c = 29.978 Å, α = 91.44 °, β = 90.75 °, γ = 90.01 °
Sc ×2 at 0.9872 0.8068 0.8853; neighbours 6 C at 2.35–2.88 Å, 12 Sc at 3.18–3.33 Å
Sc ×2 at 0.9986 0.3896 0.3713; neighbours 6 C at 2.35–2.44 Å, 12 Sc at 3.19–3.33 Å
Sc ×2 at 0.5045 0.6948 0.0404; neighbours 7 C at 2.18–2.54 Å, 10 Sc at 2.72–3.33 Å
Sc ×2 at 0.4909 0.8707 0.2988; neighbours 5 C at 2.17–2.37 Å, 4 B at 2.73–3.07 Å, 9 Sc at 3.19–3.39 Å
Sc ×2 at 0.4935 0.0915 0.5561; neighbours 5 C at 2.18–2.37 Å, 4 B at 2.72–3.07 Å, 9 Sc at 3.19–3.41 Å
Sc ×2 at 0.4796 0.2889 0.8134; neighbours 5 C at 2.20–2.36 Å, 4 B at 2.71–3.05 Å, 9 Sc at 3.18–3.39 Å
B ×2 at 0.0058 0.2900 0.2421; neighbours 2 C at 1.45 Å, 8 Sc at 2.71–3.07 Å
B ×1 at 0.0000 0.5000 0.5000; neighbours 2 C at 1.45 Å, 8 Sc at 2.72–3.07 Å
C ×2 at 0.4871 0.3071 0.8869; neighbours 6 Sc at 2.18–2.35 Å
C ×2 at 0.4985 0.8896 0.3712; neighbours 6 Sc at 2.17–2.35 Å
C ×2 at 0.0022 0.1435 0.0187; neighbours 1 C at 1.45 Å, 7 Sc at 2.33–2.88 Å
C ×2 at 0.9885 0.3712 0.2898; neighbours 1 B at 1.45 Å, 5 Sc at 2.35–2.44 Å
C ×2 at 0.9914 0.5919 0.5476; neighbours 1 B at 1.45 Å, 5 Sc at 2.35–2.43 Å
C ×2 at 0.9777 0.7889 0.8059; neighbours 1 B at 1.46 Å, 5 Sc at 2.35–2.38 Å
Volume 110.1 Å³ per formula unit, formation energy −5.76 eV per formula unit

### TbB18Si4C
Space group C2/m (No. 12), 96 atoms in the conventional cell
Cell: a = 12.241 Å, b = 9.978 Å, c = 7.866 Å, β = 104.89 °
Tb ×4 at 0.2500 0.7500 0.5000; neighbours 12 B at 2.73–2.91 Å, 6 Si at 2.83–3.27 Å
Si ×4 at 0.0710 0.5000 0.4274; neighbours 4 Si at 2.31–2.35 Å, 2 Tb at 3.27 Å
Si ×8 at 0.0381 0.6926 0.2549; neighbours 3 B at 1.98–2.06 Å, 1 Si at 2.33 Å, 1 Tb at 2.86 Å
Si ×4 at 0.2350 0.5000 0.6617; neighbours 3 B at 2.00–2.06 Å, 1 Si at 2.35 Å, 2 Tb at 2.83 Å
B ×8 at 0.3578 0.3705 0.0121; neighbours 1 C at 1.68 Å, 5 B at 1.79–1.86 Å
B ×4 at 0.4879 0.5000 0.2697; neighbours 1 C at 1.66 Å, 5 B at 1.82 Å
B ×8 at 0.8426 0.7192 0.8748; neighbours 5 B at 1.76–1.84 Å, 1 Si at 2.00 Å, 1 Tb at 2.89 Å
B ×4 at 0.6240 0.5000 0.4362; neighbours 5 B at 1.79–1.83 Å, 1 Si at 2.06 Å, 2 Tb at 2.91 Å
B ×8 at 0.8817 0.7042 0.1052; neighbours 5 B at 1.76–1.81 Å, 1 Si at 1.98 Å
B ×8 at 0.2386 0.6536 0.8269; neighbours 5 B at 1.76–1.79 Å, 1 Si at 2.00 Å, 1 Tb at 2.78 Å
B ×8 at 0.0343 0.1440 0.4124; neighbours 5 B at 1.79–1.82 Å, 1 Si at 2.06 Å, 1 Tb at 2.76 Å
B ×8 at 0.7877 0.4150 0.9775; neighbours 6 B at 1.70–1.86 Å
B ×8 at 0.6091 0.4105 0.6276; neighbours 6 B at 1.74–1.83 Å, 1 Tb at 2.73 Å
B ×8 at 0.6964 0.6759 0.8022; neighbours 6 B at 1.74–1.81 Å, 1 Tb at 2.73 Å
C ×4 at 0.4483 0.5000 0.0508; neighbours 1 C at 1.66 Å, 3 B at 1.66 Å
Volume 232.1 Å³ per formula unit, formation energy −5.19 eV per formula unit

### Tm2B36Si9C
Space group Cm (No. 8), 96 atoms in the conventional cell
Cell: a = 12.413 Å, b = 10.062 Å, c = 7.950 Å, β = 105.35 °
Tm ×4 at 0.7500 0.7507 0.4993; neighbours 12 B at 2.74–2.94 Å, 6 Si at 2.84–3.33 Å
Si ×4 at 0.5388 0.8057 0.2544; neighbours 3 B at 2.01–2.08 Å, 1 Si at 2.35 Å, 1 Tm at 2.88 Å
Si ×2 at 0.7370 0.0000 0.6618; neighbours 3 B at 2.04–2.09 Å, 1 Si at 2.38 Å, 2 Tm at 2.85 Å
Si ×4 at 0.4605 0.1929 0.7448; neighbours 3 B at 2.00–2.06 Å, 1 Si at 2.35 Å, 1 Tm at 2.88 Å
Si ×2 at 0.2642 0.0000 0.3414; neighbours 3 B at 2.02–2.08 Å, 1 Si at 2.38 Å, 2 Tm at 2.84 Å
Si ×2 at 0.5729 0.0000 0.4255; neighbours 4 Si at 2.34–2.38 Å, 2 Tm at 3.28 Å
Si ×2 at 0.4316 0.0000 0.5711; neighbours 4 Si at 2.34–2.38 Å, 2 Tm at 3.33 Å
Si ×2 at 0.9552 0.0000 0.0429; neighbours 1 C at 1.82 Å, 3 B at 1.94 Å
B ×4 at 0.7116 0.0864 0.0197; neighbours 6 B at 1.74–1.83 Å
B ×4 at 0.8032 0.8217 0.1975; neighbours 6 B at 1.78–1.82 Å, 1 Tm at 2.75 Å
B ×4 at 0.8920 0.0904 0.3750; neighbours 6 B at 1.78–1.82 Å, 1 Tm at 2.75 Å
B ×4 at 0.2879 0.9164 0.9766; neighbours 6 B at 1.68–1.82 Å
B ×4 at 0.1968 0.1748 0.7991; neighbours 6 B at 1.71–1.82 Å, 1 Tm at 2.74 Å
B ×4 at 0.1114 0.9098 0.6283; neighbours 6 B at 1.71–1.82 Å, 1 Tm at 2.75 Å
B ×4 at 0.8486 0.1452 0.0058; neighbours 5 B at 1.74–1.83 Å, 1 Si at 1.94 Å
B ×2 at 0.9944 0.0000 0.2953; neighbours 5 B at 1.75–1.81 Å, 1 Si at 1.94 Å
B ×4 at 0.1471 0.8707 0.9826; neighbours 1 C at 1.62 Å, 5 B at 1.78–1.86 Å
B ×2 at 0.0173 0.0000 0.7254; neighbours 1 C at 1.61 Å, 5 B at 1.80–1.85 Å
B ×4 at 0.7356 0.1569 0.8231; neighbours 5 B at 1.74–1.81 Å, 1 Si at 2.04 Å, 1 Tm at 2.79 Å
B ×4 at 0.3802 0.1996 0.1062; neighbours 5 B at 1.75–1.82 Å, 1 Si at 2.01 Å
B ×4 at 0.5360 0.6454 0.4188; neighbours 5 B at 1.76–1.82 Å, 1 Si at 2.08 Å, 1 Tm at 2.77 Å
B ×4 at 0.2606 0.8486 0.1723; neighbours 5 B at 1.77–1.81 Å, 1 Si at 2.02 Å, 1 Tm at 2.82 Å
B ×4 at 0.6176 0.7933 0.8923; neighbours 5 B at 1.77–1.82 Å, 1 Si at 2.00 Å
B ×4 at 0.4670 0.3560 0.5902; neighbours 5 B at 1.79–1.82 Å, 1 Si at 2.06 Å, 1 Tm at 2.81 Å
B ×4 at 0.3403 0.7859 0.8733; neighbours 5 B at 1.75–1.81 Å, 1 Si at 2.03 Å, 1 Tm at 2.91 Å
B ×2 at 0.1261 0.0000 0.4441; neighbours 5 B at 1.75–1.82 Å, 1 Si at 2.08 Å, 2 Tm at 2.93 Å
B ×4 at 0.6570 0.2211 0.1227; neighbours 5 B at 1.77–1.86 Å, 1 Si at 2.03 Å, 1 Tm at 2.92 Å
B ×2 at 0.8782 0.0000 0.5659; neighbours 5 B at 1.80–1.85 Å, 1 Si at 2.09 Å, 2 Tm at 2.94 Å
C ×2 at 0.0671 0.0000 0.9343; neighbours 3 B at 1.61 Å, 1 Si at 1.82 Å
Volume 478.8 Å³ per formula unit, formation energy −10.07 eV per formula unit

### SmB2C2
Space group P4/mbm (No. 127), 10 atoms in the conventional cell
Cell: a = 5.352 Å, c = 3.668 Å
Sm ×2 at 0.5000 0.5000 0.0000; neighbours 8 C at 2.72 Å, 8 B at 2.77 Å, 6 Sm at 3.67–3.78 Å
B ×4 at 0.6377 0.1377 0.5000; neighbours 3 C at 1.52–1.61 Å, 4 Sm at 2.77 Å
C ×4 at 0.6613 0.8387 0.5000; neighbours 3 B at 1.52–1.61 Å, 4 Sm at 2.72 Å
Volume 52.5 Å³ per formula unit, formation energy −2.75 eV per formula unit

### SmBC
Space group P2_12_12_1 (No. 19), 60 atoms in the conventional cell
Cell: a = 8.199 Å, b = 8.238 Å, c = 12.137 Å
Sm ×4 at 0.6602 0.5072 0.5820; neighbours 5 C at 2.50–2.78 Å, 6 B at 2.82–3.47 Å, 11 Sm at 3.45–4.84 Å
Sm ×4 at 0.6519 0.9070 0.0955; neighbours 6 C at 2.58–2.97 Å, 6 B at 2.60–3.44 Å, 10 Sm at 3.44–4.80 Å
Sm ×4 at 0.9540 0.5974 0.3614; neighbours 4 C at 2.63–2.68 Å, 8 B at 2.69–3.38 Å, 9 Sm at 3.50–4.80 Å
Sm ×4 at 0.5597 0.8026 0.3631; neighbours 5 C at 2.59–2.91 Å, 6 B at 2.63–2.91 Å, 10 Sm at 3.44–4.84 Å
Sm ×4 at 0.2517 0.7100 0.1691; neighbours 6 C at 2.49–3.30 Å, 6 B at 2.69–3.52 Å, 10 Sm at 3.45–3.98 Å
B ×4 at 0.8818 0.8998 0.2880; neighbours 1 C at 1.51 Å, 1 B at 1.63 Å, 6 Sm at 2.71–3.00 Å
B ×4 at 0.5210 0.6040 0.0399; neighbours 2 C at 1.49 Å, 7 Sm at 2.74–3.52 Å
B ×4 at 0.8073 0.8056 0.5111; neighbours 2 C at 1.46–1.49 Å, 7 Sm at 2.60–3.47 Å
B ×4 at 0.9357 0.7956 0.1803; neighbours 1 C at 1.49 Å, 1 B at 1.63 Å, 5 Sm at 2.69–2.88 Å
B ×4 at 0.6072 0.5251 0.2612; neighbours 2 C at 1.45–1.48 Å, 7 Sm at 2.63–3.47 Å
C ×4 at 0.6483 0.5019 0.3765; neighbours 1 B at 1.45 Å, 5 Sm at 2.50–2.63 Å
C ×4 at 0.7558 0.7970 0.6261; neighbours 1 B at 1.46 Å, 5 Sm at 2.49–2.63 Å
C ×4 at 0.5534 0.6127 0.1610; neighbours 2 B at 1.48 Å, 5 Sm at 2.60–2.91 Å
C ×4 at 0.9680 0.8039 0.0597; neighbours 2 B at 1.49 Å, 6 Sm at 2.68–3.30 Å
C ×4 at 0.8533 0.8986 0.4105; neighbours 2 B at 1.49 Å, 5 Sm at 2.60–2.87 Å
Volume 41.0 Å³ per formula unit, formation energy −1.53 eV per formula unit

### Tb2B4C
Space group Immm (No. 71), 14 atoms in the conventional cell
Cell: a = 3.273 Å, b = 6.557 Å, c = 7.556 Å
Tb ×4 at 0.0000 0.5000 0.7348; neighbours 2 C at 2.41 Å, 12 B at 2.69–2.98 Å, 10 Tb at 3.27–4.83 Å
B ×4 at 0.5000 0.6352 0.0000; neighbours 3 B at 1.77–1.87 Å, 6 Tb at 2.73–2.98 Å
B ×4 at 0.0000 0.2272 0.0000; neighbours 1 C at 1.49 Å, 2 B at 1.87 Å, 6 Tb at 2.69–2.84 Å
C ×2 at 0.5000 0.5000 0.5000; neighbours 2 B at 1.49 Å, 4 Tb at 2.41 Å
Volume 81.1 Å³ per formula unit, formation energy −4.33 eV per formula unit

### TbB2C2
Space group P4_2/mmc (No. 131), 10 atoms in the conventional cell
Cell: a = 3.787 Å, c = 7.169 Å
Tb ×2 at 0.0000 0.0000 0.7500; neighbours 8 C at 2.70 Å, 8 B at 2.73 Å, 6 Tb at 3.58–3.79 Å
B ×4 at 0.2148 0.5000 0.0000; neighbours 2 C at 1.60 Å, 1 B at 1.63 Å, 4 Tb at 2.73 Å
C ×4 at 0.5000 0.1874 0.0000; neighbours 1 C at 1.42 Å, 2 B at 1.60 Å, 4 Tb at 2.70 Å
Volume 51.4 Å³ per formula unit, formation energy −1.89 eV per formula unit

* * *

# Crystal structures (±5 kJ/mol per atom)

### NaBC4O8
Space group Cmcm (No. 63), 56 atoms in the conventional cell
Cell: a = 8.009 Å, b = 10.270 Å, c = 7.720 Å
Na ×4 at 0.0000 0.4324 0.7500; neighbours 8 O at 2.46–2.97 Å
B ×4 at 0.0000 0.0668 0.2500; neighbours 4 O at 1.47 Å
C ×8 at 0.0000 0.2751 0.3488; neighbours 2 O at 1.20–1.31 Å, 1 C at 1.53 Å
C ×8 at 0.9047 0.8585 0.2500; neighbours 2 O at 1.20–1.31 Å, 1 C at 1.53 Å
O ×8 at 0.0000 0.3715 0.0624; neighbours 1 C at 1.20 Å, 2 Na at 2.48 Å
O ×8 at 0.8533 0.0200 0.7500; neighbours 1 C at 1.31 Å, 1 B at 1.48 Å, 1 Na at 2.97 Å
O ×8 at 0.0000 0.8466 0.9016; neighbours 1 C at 1.31 Å, 1 B at 1.47 Å
O ×8 at 0.1799 0.7615 0.2500; neighbours 1 C at 1.20 Å, 1 Na at 2.46 Å
Volume 158.7 Å³ per formula unit, formation energy -2177 kJ/mol

### NaMgMnO2
Space group R3m (No. 160), 15 atoms in the conventional cell
Cell: a = 3.139 Å, c = 24.274 Å
Na ×3 at 0.3333 0.6667 0.1953; neighbours 6 O at 2.39–2.46 Å
Mg ×3 at 0.0000 0.0000 0.0960; neighbours 3 O at 1.96 Å
Mn ×3 at 0.6667 0.3333 0.2990; neighbours 3 O at 2.05 Å
O ×3 at 0.0000 0.0000 0.2595; neighbours 3 Mn at 2.05 Å, 3 Na at 2.39 Å
O ×3 at 0.6667 0.3333 0.1264; neighbours 3 Mg at 1.96 Å, 3 Na at 2.46 Å
Volume 69.1 Å³ per formula unit, formation energy -906 kJ/mol

### Sr2Pt2Cd
Space group Immm (No. 71), 10 atoms in the conventional cell
Cell: a = 4.538 Å, b = 5.890 Å, c = 9.115 Å
Sr ×4 at 0.5000 0.5000 0.2999; neighbours 6 Pt at 3.16–3.21 Å, 4 Cd at 3.46–3.55 Å, 7 Sr at 3.65–4.54 Å
Cd ×2 at 0.5000 0.0000 0.5000; neighbours 4 Pt at 2.77 Å, 8 Sr at 3.46–3.55 Å
Pt ×4 at 0.0000 0.7300 0.5000; neighbours 2 Pt at 2.71–3.18 Å, 2 Cd at 2.77 Å, 6 Sr at 3.16–3.21 Å
Volume 121.8 Å³ per formula unit, formation energy -322 kJ/mol

* * *

# Polymorphs of MgB2C2 (±3 kJ/mol)

A) Cmce, 47.4 Å³ per formula unit, energy above the lowest 0.0 kJ/mol; a = 10.877 Å, b = 9.424 Å, c = 7.391 Å
   Mg (0.500, 0.221, 0.510): 6 B at 2.32–2.54 Å, 6 C at 2.41–2.48 Å, 2 Mg at 3.11 Å
   Mg (0.348, 0.000, 0.000): 6 C at 2.24–2.49 Å, 6 B at 2.31–2.49 Å, 3 Mg at 3.11–3.31 Å
   B (0.628, 0.160, 0.255): 3 C at 1.56–1.59 Å, 3 Mg at 2.41–2.54 Å
   B (0.750, 0.094, 0.750): 3 C at 1.57 Å, 2 Mg at 2.31 Å
   B (0.500, 0.088, 0.774): 3 C at 1.58 Å, 4 Mg at 2.32–2.50 Å
   C (0.376, 0.674, 0.725): 3 B at 1.57 Å, 3 Mg at 2.36–2.42 Å
   C (0.750, 0.926, 0.750): 3 B at 1.56–1.58 Å, 2 Mg at 2.24 Å
   C (0.500, 0.420, 0.730): 3 B at 1.58 Å, 4 Mg at 2.46–2.49 Å
B) Pnnm, 45.6 Å³ per formula unit, energy above the lowest 1.3 kJ/mol; a = 4.603 Å, b = 7.170 Å, c = 2.765 Å
   Mg (0.000, 0.000, 0.500): 6 C at 2.32–2.40 Å, 6 B at 2.42–2.44 Å, 2 Mg at 2.76 Å
   B (0.387, 0.229, 0.500): 3 C at 1.57–1.59 Å, 3 Mg at 2.42–2.44 Å
   C (0.282, 0.719, 0.500): 3 B at 1.57–1.59 Å, 3 Mg at 2.32–2.40 Å

* * *

# Polymorphs of CaMg6B (±7 meV/atom)

A) Pm, 177.0 Å³ per formula unit, energy above the lowest 0 meV/atom; a = 6.880 Å, b = 3.422 Å, c = 7.812 Å, β = 105.7 °
   Ca (0.739, 0.000, 0.551): 2 B at 2.79 Å, 10 Mg at 3.16–3.64 Å, 2 Ca at 3.42 Å
   Mg (0.432, 0.000, 0.111): 2 B at 2.38 Å, 10 Mg at 2.93–3.42 Å, 1 Ca at 3.51 Å
   Mg (0.903, 0.000, 0.210): 2 B at 2.51 Å, 9 Mg at 3.12–3.42 Å, 1 Ca at 3.16 Å
   Mg (0.269, 0.000, 0.681): 9 Mg at 3.05–3.42 Å, 2 Ca at 3.51–3.64 Å
   Mg (0.064, 0.500, 0.917): 10 Mg at 2.97–3.48 Å, 2 Ca at 3.56 Å
   Mg (0.628, 0.500, 0.902): 1 B at 2.74 Å, 9 Mg at 2.93–3.42 Å, 2 Ca at 3.49 Å
   Mg (0.309, 0.500, 0.369): 1 B at 2.76 Å, 9 Mg at 2.94–3.48 Å, 2 Ca at 3.38 Å
   B (0.657, 0.500, 0.259): 6 Mg at 2.38–2.76 Å, 2 Ca at 2.79 Å

B) Amm2, 179.2 Å³ per formula unit, energy above the lowest 121 meV/atom; a = 4.529 Å, b = 5.865 Å, c = 13.494 Å
   Ca (0.000, 0.500, 0.697): 14 Mg at 3.14–3.95 Å
   Mg (0.000, 0.245, 0.943): 1 B at 2.49 Å, 8 Mg at 2.88–3.32 Å, 2 Ca at 3.64–3.71 Å
   Mg (0.500, 0.766, 0.585): 2 B at 2.65 Å, 6 Mg at 2.75–3.36 Å, 2 Ca at 3.14 Å
   Mg (0.500, 0.500, 0.857): 8 Mg at 2.95–3.36 Å, 2 Ca at 3.14 Å
   Mg (0.500, 0.000, 0.799): 8 Mg at 3.04–3.32 Å, 4 Ca at 3.95 Å
   B (0.000, 0.000, 0.591): 6 Mg at 2.49–2.65 Å

* * *

# Polymorphs of LiCaBO3 (±4 kJ/mol)

A) Pbca, 61.2 Å³ per formula unit, energy above the lowest 0.0 kJ/mol; a = 6.038 Å, b = 13.153 Å, c = 6.170 Å
   Li (0.021, 0.247, 0.200): 5 O at 1.97–2.22 Å
   Ca (0.749, 0.930, 0.513): 7 O at 2.35–2.50 Å
   B (0.250, 0.352, 0.476): 3 O at 1.37 Å
   O (0.901, 0.405, 0.148): 1 B at 1.38 Å, 1 Li at 2.22 Å, 3 Ca at 2.36–2.50 Å
   O (0.620, 0.095, 0.377): 1 B at 1.38 Å, 1 Li at 2.14 Å, 3 Ca at 2.35–2.46 Å
   O (0.771, 0.751, 0.546): 1 B at 1.37 Å, 3 Li at 1.97–2.01 Å, 1 Ca at 2.37 Å
B) Ibca, 60.8 Å³ per formula unit, energy above the lowest 1.3 kJ/mol; a = 6.035 Å, b = 6.093 Å, c = 13.222 Å
   Li (0.750, 0.533, 0.000): 6 O at 2.01–2.29 Å
   Ca (0.500, 0.250, 0.320): 7 O at 2.35–2.49 Å
   B (0.000, 0.750, 0.102): 3 O at 1.37–1.38 Å
   O (0.359, 0.613, 0.346): 1 B at 1.38 Å, 1 Li at 2.20 Å, 3 Ca at 2.35–2.49 Å
   O (0.500, 0.250, 0.498): 1 B at 1.37 Å, 4 Li at 2.01–2.29 Å, 1 Ca at 2.36 Å